Relaxed crystal structures (calculated, machine-learned potential, ±0.03 eV per atom)

### NiMn2P3O12
Space group C2 (No. 5), 72 atoms in the conventional cell
Cell: a = 14.461 Å, b = 8.346 Å, c = 8.161 Å, β = 123.66 °
Mn ×4 at 0.8909 0.2510 0.6068
Mn ×4 at 0.8929 0.7505 0.1124
Ni ×4 at 0.7518 0.2486 0.7511
P ×2 at 0.0000 0.0428 0.0000
P ×4 at 0.8504 0.6029 0.7032
P ×4 at 0.8594 0.3951 0.2094
P ×2 at 0.0000 0.9609 0.5000
O ×4 at 0.0569 0.0616 0.4259
O ×4 at 0.9758 0.3554 0.2634
O ×4 at 0.9104 0.1554 0.8370
O ×4 at 0.1602 0.3356 0.6355
O ×4 at 0.0648 0.9453 0.9418
O ×4 at 0.8322 0.4171 0.6853
O ×4 at 0.7555 0.6711 0.4991
O ×4 at 0.7776 0.3220 0.0090
O ×4 at 0.9550 0.6539 0.7250
O ×4 at 0.8402 0.5782 0.2021
O ×4 at 0.1617 0.6491 0.1312
O ×4 at 0.9064 0.8553 0.3380
Volume 205.0 Å³ per formula unit, formation energy -39.14 eV per formula unit

### NiMnP2O8
Space group P2_1/m (No. 11), 24 atoms in the conventional cell
Cell: a = 4.638 Å, b = 5.574 Å, c = 9.641 Å, β = 90.52 °
Mn ×2 at 0.5475 0.7500 0.7751
Ni ×2 at 0.0549 0.2500 0.7349
P ×2 at 0.8795 0.2500 0.4071
P ×2 at 0.4005 0.7500 0.0826
O ×2 at 0.1647 0.7500 0.4409
O ×2 at 0.1985 0.2500 0.3730
O ×2 at 0.7196 0.7500 0.0956
O ×2 at 0.6911 0.2500 0.0713
O ×4 at 0.7124 0.0427 0.3290
O ×4 at 0.2529 0.9670 0.1587
Volume 124.6 Å³ per formula unit, formation energy -25.10 eV per formula unit

### Ni3Mn2SbP6O24
Space group P1 (No. 1), 36 atoms in the conventional cell
Cell: a = 8.273 Å, b = 8.282 Å, c = 8.439 Å, α = 117.93 °, β = 92.07 °, γ = 118.66 °
Mn ×1 at 0.9949 0.0086 0.0139
Mn ×1 at 0.4976 0.9950 0.4945
Ni ×1 at 0.8641 0.2931 0.1486
Ni ×1 at 0.6368 0.7104 0.3517
Ni ×1 at 0.3592 0.2880 0.6525
Sb ×1 at 0.1414 0.7124 0.8525
P ×1 at 0.2486 0.4888 0.0432
P ×1 at 0.9501 0.2123 0.4635
P ×1 at 0.5442 0.7883 0.7431
P ×1 at 0.4714 0.2044 0.2509
P ×1 at 0.0506 0.7962 0.5342
P ×1 at 0.7445 0.5052 0.9641
O ×1 at 0.6990 0.6456 0.1149
O ×1 at 0.4870 0.4098 0.3032
O ×1 at 0.0861 0.3225 0.0764
O ×1 at 0.8938 0.8276 0.5049
O ×1 at 0.1556 0.5768 0.9739
O ×1 at 0.4073 0.6907 0.2318
O ×1 at 0.9341 0.1764 0.2650
O ×1 at 0.7494 0.0459 0.4560
O ×1 at 0.6236 0.1719 0.1783
O ×1 at 0.5325 0.8251 0.5797
O ×1 at 0.2596 0.0084 0.0921
O ×1 at 0.0270 0.5860 0.3903
O ×1 at 0.9858 0.4373 0.6092
O ×1 at 0.7433 0.9669 0.8972
O ×1 at 0.4627 0.1641 0.4150
O ×1 at 0.3908 0.8215 0.8259
O ×1 at 0.2591 0.9804 0.5582
O ×1 at 0.0785 0.8438 0.7437
O ×1 at 0.5820 0.3213 0.7647
O ×1 at 0.8097 0.3797 0.9987
O ×1 at 0.1143 0.1946 0.5115
O ×1 at 0.9087 0.6757 0.9258
O ×1 at 0.4992 0.5643 0.6767
O ×1 at 0.3074 0.3610 0.8946
Volume 422.1 Å³ per formula unit, formation energy -73.04 eV per formula unit